## Polymorphs of Na3TiF6 (calculated, from a machine-learned potential, ±1.5 kcal/mol)

1) P2_1/c, 125.1 Å³ per formula unit, relative energy 0.0 kcal/mol; a = 5.506 Å, b = 5.700 Å, c = 9.591 Å, β = 123.8 °
   Na (0.500, 0.500, 0.500): 6 F at 2.19–2.31 Å
   Na (0.727, 0.058, 0.741): 7 F at 2.25–2.72 Å
   Ti (0.000, 0.500, 0.000): 6 F at 1.93–2.00 Å
   F (0.763, 0.779, 0.926): 1 Ti at 1.93 Å, 3 Na at 2.31–2.58 Å
   F (0.892, 0.435, 0.768): 1 Ti at 2.00 Å, 3 Na at 2.25–2.29 Å
   F (0.647, 0.322, 0.943): 1 Ti at 1.98 Å, 4 Na at 2.19–2.72 Å

2) P-1, 130.8 Å³ per formula unit, relative energy 2.8 kcal/mol; a = 5.641 Å, b = 5.661 Å, c = 5.705 Å, α = 61.4 °, β = 60.4 °, γ = 60.1 °
   Na (0.222, 0.225, 0.342): 6 F at 2.22–2.57 Å
   Na (0.500, 0.500, 0.500): 6 F at 2.25–2.29 Å
   Ti (0.000, 0.000, 0.000): 6 F at 1.92–1.99 Å
   F (0.348, 0.118, 0.742): 1 Ti at 1.99 Å, 3 Na at 2.22–2.43 Å
   F (0.107, 0.790, 0.759): 1 Ti at 1.92 Å, 3 Na at 2.25–2.57 Å
   F (0.210, 0.657, 0.253): 1 Ti at 1.99 Å, 3 Na at 2.22–2.46 Å

## Polymorphs of Na3TiSi2GePO12 (±3 kcal/mol)

a) P1, 230.4 Å³ per formula unit, relative energy 1.5 kcal/mol
   Na: 6 to 8 O at 2.27–2.92 Å
   Ti: 6 O at 1.80–2.11 Å
   Si: 4 O at 1.59–1.66 Å
   Ge: 6 O at 1.78–2.07 Å
   P: 4 O at 1.52–1.55 Å
   O: 0 to 1 P at 1.52–1.55 Å, 0 to 1 Ti at 1.80–2.11 Å, 1 to 3 Na at 2.27–2.92 Å, 0 to 1 Si at 1.59–1.66 Å, 0 to 1 Ge at 1.78–2.07 Å
b) P1, 230.9 Å³ per formula unit, relative energy 0.0 kcal/mol
   Na: 6 to 8 O at 2.25–3.01 Å
   Ti: 6 O at 1.79–2.21 Å
   Si: 4 O at 1.60–1.65 Å
   Ge: 6 O at 1.78–2.10 Å
   P: 4 O at 1.52–1.55 Å
   O: 0 to 1 Si at 1.60–1.65 Å, 0 to 1 Ge at 1.78–2.10 Å, 0 to 3 Na at 2.25–3.01 Å, 0 to 1 Ti at 1.79–2.21 Å, 0 to 1 P at 1.52–1.55 Å

## Polymorphs of Na3Tl (±3 kJ/mol)

A) I4/mmm, 114.7 Å³ per formula unit, energy above the lowest 0.0 kJ/mol; a = 4.872 Å, c = 9.667 Å
   Na (0.000, 0.500, 0.250): 8 Na at 3.43 Å, 4 Tl at 3.43 Å
   Na (0.000, 0.000, 0.500): 8 Na at 3.43 Å, 4 Tl at 3.44 Å
   Tl (0.000, 0.000, 0.000): 12 Na at 3.43 Å
B) P6_3/mmc, 117.1 Å³ per formula unit, energy above the lowest 1.5 kJ/mol; a = 6.913 Å, c = 5.661 Å
   Na (0.350, 0.175, 0.750): 8 Na at 3.28–3.63 Å, 4 Tl at 3.41–3.46 Å
   Tl (0.667, 0.333, 0.250): 12 Na at 3.41–3.46 Å
C) Pm-3m, 117.1 Å³ per formula unit, energy above the lowest 3.8 kJ/mol; a = 4.892 Å
   Na (0.000, 0.500, 0.500): 8 Na at 3.46 Å, 4 Tl at 3.46 Å
   Tl (0.000, 0.000, 0.000): 12 Na at 3.46 Å
D) Fm-3m, 114.5 Å³ per formula unit, energy above the lowest 1.5 kJ/mol; a = 7.708 Å
   Na (0.250, 0.250, 0.750): 10 Na at 3.34–3.85 Å, 4 Tl at 3.34 Å
   Na (0.000, 0.000, 0.000): 8 Na at 3.34 Å, 6 Tl at 3.85 Å
   Tl (0.000, 0.000, 0.500): 14 Na at 3.34–3.85 Å

## Polymorphs of Na3TlCPO7 (±8 kJ/mol)

A) P2_1/m, 166.5 Å³ per formula unit, relative energy 3.0 kJ/mol; a = 5.174 Å, b = 6.918 Å, c = 9.305 Å, β = 91.3 °
   Na: 6 O at 2.34–2.71 Å
   Tl: 7 O at 2.36–2.86 Å
   P: 4 O at 1.54–1.55 Å
   C: 3 O at 1.29 Å
   O: 0 to 1 C at 1.29 Å, 2 to 4 Na at 2.34–2.71 Å, 0 to 2 Tl at 2.36–2.86 Å, 0 to 1 P at 1.54–1.55 Å
B) P2_1, 168.4 Å³ per formula unit, relative energy 0.0 kJ/mol; a = 5.247 Å, b = 6.877 Å, c = 9.337 Å, β = 91.8 °
   Na: 5 to 6 O at 2.31–2.79 Å
   Tl: 7 O at 2.34–2.88 Å
   P: 4 O at 1.52–1.55 Å
   C: 3 O at 1.28–1.30 Å
   O: 0 to 1 C at 1.28–1.30 Å, 2 to 3 Na at 2.31–2.79 Å, 0 to 2 Tl at 2.34–2.88 Å, 0 to 1 P at 1.52–1.55 Å

## Polymorphs of Na3TmCl6 (±6 kJ/mol)

a) Fm-3m, 281.6 Å³ per formula unit, relative energy 146.5 kJ/mol; a = 10.404 Å
   Na (0.250, 0.250, 0.250): no near neighbours
   Na (0.000, 0.500, 0.500): 6 Cl at 2.64 Å
   Tm (0.500, 0.000, 0.000): 6 Cl at 2.57 Å
   Cl (0.747, 0.500, 0.500): 1 Tm at 2.57 Å, 1 Na at 2.64 Å
b) P2_1/c, 242.4 Å³ per formula unit, relative energy 0.0 kJ/mol; a = 6.729 Å, b = 7.193 Å, c = 11.968 Å, β = 123.2 °
   Na (0.500, 0.500, 0.000): 6 Cl at 2.69–2.84 Å
   Na (0.289, 0.919, 0.760): 7 Cl at 2.78–3.42 Å
   Tm (0.000, 0.500, 0.500): 6 Cl at 2.58–2.61 Å
   Cl (0.250, 0.196, 0.580): 1 Tm at 2.60 Å, 3 Na at 2.74–3.06 Å
   Cl (0.097, 0.565, 0.740): 1 Tm at 2.61 Å, 3 Na at 2.80–2.84 Å
   Cl (0.381, 0.680, 0.565): 1 Tm at 2.58 Å, 4 Na at 2.69–3.42 Å

## Polymorphs of Na3V2P2O10F (±7 meV/atom)

A) Fmm2, 212.3 Å³ per formula unit, energy above the lowest 0 meV/atom; a = 9.034 Å, b = 10.449 Å, c = 8.996 Å
   Na: 6 O at 2.37–2.60 Å, 1 F at 2.26–2.43 Å
   V: 5 O at 1.63–2.03 Å, 1 F at 2.09 Å
   P: 4 O at 1.53 Å
   O: 0 to 1 P at 1.53 Å, 1 V at 1.63–2.03 Å, 1 to 3 Na at 2.37–2.60 Å
   F: 2 V at 2.09 Å, 3 Na at 2.26–2.43 Å
B) Pm, 212.3 Å³ per formula unit, energy above the lowest 1 meV/atom; a = 6.372 Å, b = 20.907 Å, c = 6.374 Å, β = 90.1 °
   Na: 6 O at 2.34–2.61 Å, 0 to 1 F at 2.26–2.45 Å
   V: 5 O at 1.63–2.04 Å, 1 F at 2.06–2.09 Å
   P: 4 O at 1.52–1.54 Å
   O: 0 to 1 P at 1.52–1.54 Å, 1 V at 1.63–2.04 Å, 0 to 3 Na at 2.34–2.61 Å
   F: 2 V at 2.06–2.09 Å, 2 to 3 Na at 2.26–2.45 Å